Relaxed crystal structures (calculated, machine-learned potential, ±0.05 eV per atom)

PbSnMo12S16
Space group P-1 (No. 2), 30 atoms in the conventional cell
Cell: a = 6.491 Å, b = 6.492 Å, c = 13.004 Å, α = 89.17 °, β = 88.99 °, γ = 89.00 °
Sn ×1 at 0.0000 0.0000 0.5000; neighbours 8 S at 2.75–3.06 Å
Mo ×2 at 0.2254 0.4150 0.7800; neighbours 5 S at 2.39–2.55 Å, 4 Mo at 2.66–2.73 Å
Mo ×2 at 0.2253 0.4206 0.2818; neighbours 5 S at 2.38–2.55 Å, 4 Mo at 2.66–2.73 Å
Mo ×2 at 0.5616 0.2227 0.7080; neighbours 5 S at 2.39–2.55 Å, 4 Mo at 2.66–2.73 Å
Mo ×2 at 0.5621 0.2281 0.2097; neighbours 5 S at 2.38–2.55 Å, 4 Mo at 2.66–2.73 Å
Mo ×2 at 0.4175 0.5597 0.6116; neighbours 5 S at 2.38–2.54 Å, 4 Mo at 2.67–2.73 Å
Mo ×2 at 0.4171 0.5641 0.1131; neighbours 5 S at 2.38–2.56 Å, 4 Mo at 2.67–2.73 Å
Pb ×1 at 0.0000 0.0000 0.0000; neighbours 8 S at 2.79–3.07 Å
S ×2 at 0.7467 0.3755 0.5621; neighbours 4 Mo at 2.44–2.54 Å, 1 Sn at 3.03 Å
S ×2 at 0.7452 0.3827 0.0632; neighbours 4 Mo at 2.44–2.56 Å, 1 Pb at 3.07 Å
S ×2 at 0.1252 0.7442 0.6886; neighbours 4 Mo at 2.43–2.55 Å, 1 Sn at 3.06 Å
S ×2 at 0.1253 0.7482 0.1910; neighbours 4 Mo at 2.44–2.55 Å, 1 Pb at 3.07 Å
S ×2 at 0.3810 0.1233 0.8721; neighbours 4 Mo at 2.44–2.55 Å, 1 Pb at 3.07 Å
S ×2 at 0.3783 0.1282 0.3739; neighbours 4 Mo at 2.44–2.55 Å, 1 Sn at 3.05 Å
S ×2 at 0.2418 0.2402 0.6197; neighbours 3 Mo at 2.38 Å, 1 Sn at 2.75 Å
S ×2 at 0.2427 0.2452 0.1221; neighbours 3 Mo at 2.38 Å, 1 Pb at 2.79 Å
Volume 547.8 Å³ per formula unit, formation energy -21.97 eV per formula unit

PbMo6Se8
Space group R-3 (No. 148), 45 atoms in the conventional cell
Cell: a = 9.465 Å, c = 11.987 Å
Mo ×18 at 0.3182 0.4964 0.2601; neighbours 5 Se at 2.50–2.72 Å, 4 Mo at 2.68–2.72 Å
Pb ×3 at 0.3333 0.6667 0.6667; neighbours 8 Se at 2.91–3.16 Å
Se ×6 at 0.3333 0.6667 0.4239; neighbours 3 Mo at 2.50 Å, 1 Pb at 2.91 Å
Se ×18 at 0.3695 0.0002 0.2492; neighbours 4 Mo at 2.56–2.72 Å, 1 Pb at 3.16 Å
Volume 310.0 Å³ per formula unit, formation energy -8.59 eV per formula unit
Same arrangement of atoms: EuMo6S8, PrMo6S8, DyMo6S8, YMo6Se8

MoPd
Space group R-3m (No. 166), 6 atoms in the conventional cell
Cell: a = 2.743 Å, c = 13.706 Å
Mo ×3 at 0.6667 0.3333 0.3333; neighbours 6 Mo at 2.74 Å, 6 Pd at 2.78 Å
Pd ×3 at 0.0000 0.0000 0.5000; neighbours 6 Pd at 2.74 Å, 6 Mo at 2.78 Å
Volume 29.8 Å³ per formula unit, formation energy 0.19 eV per formula unit
Same arrangement of atoms: NiCu, CoNi, MgHf, CaNp

Mo3Pd
Space group Pm-3m (No. 221), 4 atoms in the conventional cell
Cell: a = 3.927 Å
Mo ×3 at 0.0000 0.5000 0.5000; neighbours 8 Mo at 2.78 Å, 4 Pd at 2.78 Å
Pd ×1 at 0.0000 0.0000 0.0000; neighbours 12 Mo at 2.78 Å
Volume 60.6 Å³ per formula unit, formation energy 0.45 eV per formula unit
Same arrangement of atoms: CrHg3, NaAl3, TbY3, Eu3Ag